## Crystal structure (computed, ±0.7 kcal/mol per atom)

### Na15Mg10Nb2P9S9O72
Space group P1 (No. 1), 117 atoms in the conventional cell
Cell: a = 8.748 Å, b = 8.761 Å, c = 21.551 Å, α = 90.35 °, β = 90.33 °, γ = 119.95 °
Na: neighbours 6 to 8 O at 2.29–3.02 Å
Mg: neighbours 6 O at 1.92–2.31 Å
Nb: neighbours 6 O at 1.87–2.11 Å
P: neighbours 4 O at 1.49–1.64 Å
S: neighbours 4 O at 1.44–1.52 Å
O: neighbours 0 to 1 P at 1.49–1.64 Å, 0 to 1 Mg at 1.92–2.31 Å, 0 to 3 Na at 2.29–3.02 Å, 0 to 1 S at 1.44–1.52 Å, 0 to 1 Nb at 1.87–2.11 Å
Volume 1431.1 Å³ per formula unit, formation energy -6622 kcal/mol

## Crystal structures (±0.05 eV per atom)

Ca2AuPb
Space group Fm-3m (No. 225), 16 atoms in the conventional cell
Cell: a = 7.456 Å
Ca ×8 at 0.2500 0.7500 0.7500; neighbours 4 Au at 3.23 Å, 4 Pb at 3.23 Å, 6 Ca at 3.73 Å
Pb ×4 at 0.5000 0.0000 0.0000; neighbours 8 Ca at 3.23 Å
Au ×4 at 0.0000 0.0000 0.0000; neighbours 8 Ca at 3.23 Å
Volume 103.6 Å³ per formula unit, formation energy -2.53 eV per formula unit
Same arrangement of atoms: LiYb2In, LiPm2Si, MgY2Ir, Eu2RhZn

---

BaCuAlMoO5
Space group P1 (No. 1), 9 atoms in the conventional cell
Cell: a = 4.197 Å, b = 5.209 Å, c = 7.027 Å, α = 80.71 °, β = 73.44 °, γ = 70.36 °
Ba ×1 at 0.7483 0.5259 0.9876; neighbours 8 O at 2.63–3.60 Å
Al ×1 at 0.5440 0.5216 0.5509; neighbours 4 O at 1.76–1.83 Å
Cu ×1 at 0.3047 0.0994 0.6490; neighbours 2 O at 1.89–1.93 Å
Mo ×1 at 0.9133 0.9122 0.3682; neighbours 5 O at 1.83–2.24 Å
O ×1 at 0.3774 0.8694 0.4418; neighbours 1 Al at 1.83 Å, 1 Cu at 1.93 Å, 2 Mo at 2.09–2.24 Å, 1 Ba at 3.60 Å
O ×1 at 0.7165 0.3070 0.3536; neighbours 1 Al at 1.76 Å, 1 Mo at 1.94 Å, 1 Ba at 2.63 Å
O ×1 at 0.4169 0.3386 0.7773; neighbours 1 Al at 1.76 Å, 1 Cu at 1.89 Å, 2 Ba at 2.70–2.76 Å
O ×1 at 0.9141 0.6118 0.5726; neighbours 1 Al at 1.82 Å, 1 Mo at 1.95 Å, 1 Ba at 2.80 Å
O ×1 at 0.0648 0.8142 0.1108; neighbours 1 Mo at 1.83 Å, 3 Ba at 2.68–3.55 Å
Volume 138.4 Å³ per formula unit, formation energy -19.69 eV per formula unit

---

P2SeO3
Space group P2_1/c (No. 14), 48 atoms in the conventional cell
Cell: a = 11.317 Å, b = 6.441 Å, c = 11.670 Å, β = 90.23 °
P ×4 at 0.6242 0.2436 0.9262; neighbours 3 O at 1.59–1.63 Å, 1 Se at 2.02 Å
P ×4 at 0.1505 0.6177 0.4771; neighbours 3 O at 1.63–1.67 Å
P ×4 at 0.7119 0.4595 0.1267; neighbours 3 O at 1.64–1.68 Å
P ×4 at 0.8232 0.5106 0.9050; neighbours 3 O at 1.59–1.61 Å, 1 Se at 2.04 Å
Se ×4 at 0.4798 0.1403 0.8407; neighbours 1 P at 2.02 Å
Se ×4 at 0.9070 0.7125 0.7986; neighbours 1 P at 2.04 Å
O ×4 at 0.7995 0.2571 0.1288; neighbours 2 P at 1.63 Å
O ×4 at 0.7218 0.0738 0.9563; neighbours 2 P at 1.59–1.66 Å
O ×4 at 0.7820 0.5976 0.0260; neighbours 2 P at 1.59–1.68 Å
O ×4 at 0.8973 0.3088 0.9382; neighbours 2 P at 1.59–1.67 Å
O ×4 at 0.7023 0.4121 0.8555; neighbours 2 P at 1.61 Å
O ×4 at 0.6053 0.1379 0.5442; neighbours 2 P at 1.59–1.66 Å
Volume 106.3 Å³ per formula unit, formation energy -9.01 eV per formula unit